# Relaxed crystal structure (computed, ±0.7 kcal/mol per atom)

### PbS2O3
Space group Pbca (No. 61), 48 atoms in the conventional cell
Cell: a = 6.844 Å, b = 15.993 Å, c = 7.116 Å
Pb ×8 at 0.1594 0.3803 0.0223; neighbours 6 O at 2.61–3.02 Å, 3 S at 2.89–3.12 Å
S ×8 at 0.8331 0.6054 0.5011; neighbours 3 O at 1.46 Å, 1 S at 2.04 Å
S ×8 at 0.8021 0.2075 0.6118; neighbours 1 S at 2.04 Å, 3 Pb at 2.89–3.12 Å
O ×8 at 0.0542 0.3709 0.6650; neighbours 1 S at 1.46 Å, 2 Pb at 2.65–3.02 Å
O ×8 at 0.0371 0.4287 0.3530; neighbours 1 S at 1.47 Å, 2 Pb at 2.61–2.84 Å
O ×8 at 0.3255 0.4538 0.5430; neighbours 1 S at 1.47 Å, 2 Pb at 2.61–2.66 Å
Volume 97.4 Å³ per formula unit, formation energy -160 kcal/mol